# Sc2RuA, A = Al, Ga and In, space group Fm-3m (No. 225) (calculated, from a machine-learned potential, ±0.05 eV per atom)

compound,a (Å),A–Sc distance (Å),energy of formation (eV per formula unit)
Sc2RuAl,6.552,2.84,-2.09
Sc2RuGa,6.516,2.82,-2.41
Sc2RuIn,6.694,2.90,-1.92